## Relaxed crystal structures (calculated, ±0.05 eV per atom)

### Li2Mn3Ti2O10
Space group P1 (No. 1), 17 atoms in the conventional cell
Cell: a = 4.943 Å, b = 5.054 Å, c = 7.597 Å, α = 75.80 °, β = 76.48 °, γ = 82.25 °
Li ×1 at 0.5039 0.7498 0.4100; neighbours 5 O at 1.99–2.41 Å
Li ×1 at 0.4857 0.2312 0.5928; neighbours 6 O at 1.99–2.24 Å
Ti ×1 at 0.0019 0.8706 0.6820; neighbours 6 O at 1.84–2.15 Å, 1 Ti at 2.78 Å
Ti ×1 at 0.9814 0.1389 0.3179; neighbours 6 O at 1.76–2.18 Å, 1 Ti at 2.78 Å, 1 Mn at 2.89 Å
Mn ×1 at 0.5012 0.0077 0.9976; neighbours 6 O at 1.88–2.25 Å
Mn ×1 at 0.9936 0.3090 0.8942; neighbours 6 O at 1.85–2.05 Å
Mn ×1 at 0.0163 0.6962 0.1050; neighbours 6 O at 1.88–2.27 Å, 1 Ti at 2.89 Å
O ×1 at 0.2327 0.9937 0.8515; neighbours 3 Mn at 1.90–2.27 Å, 1 Ti at 2.15 Å, 1 Li at 2.23 Å
O ×1 at 0.7964 0.6458 0.9360; neighbours 3 Mn at 1.90–2.25 Å, 1 Ti at 2.09 Å
O ×1 at 0.7689 0.8984 0.5201; neighbours 2 Ti at 1.84–1.90 Å, 2 Li at 2.02–2.13 Å
O ×1 at 0.2684 0.8194 0.2119; neighbours 2 Mn at 1.88 Å, 1 Li at 2.05 Å, 1 Ti at 2.18 Å
O ×1 at 0.1940 0.5258 0.6848; neighbours 1 Mn at 1.85 Å, 1 Ti at 1.87 Å, 2 Li at 2.06–2.41 Å
O ×1 at 0.7796 0.4467 0.3435; neighbours 1 Ti at 1.76 Å, 2 Li at 1.99–2.24 Å, 1 Mn at 2.13 Å
O ×1 at 0.7497 0.1866 0.7815; neighbours 2 Mn at 1.87–1.91 Å, 1 Ti at 2.07 Å, 1 Li at 2.11 Å
O ×1 at 0.2279 0.0820 0.4829; neighbours 2 Ti at 1.85–1.89 Å, 2 Li at 1.99–2.11 Å
O ×1 at 0.2067 0.3534 0.0649; neighbours 3 Mn at 1.91–2.20 Å, 1 Ti at 2.10 Å
O ×1 at 0.7918 0.0447 0.1235; neighbours 3 Mn at 1.95–2.05 Å, 1 Ti at 2.10 Å
Volume 178.3 Å³ per formula unit, formation energy -41.97 eV per formula unit

### TaSi2
Space group P6_422 (No. 181), 9 atoms in the conventional cell
Cell: a = 4.769 Å, c = 6.553 Å
Ta ×3 at 0.0000 0.5000 0.3333; neighbours 10 Si at 2.60–2.81 Å, 4 Ta at 3.23 Å
Si ×6 at 0.8408 0.6816 0.0000; neighbours 3 Si at 2.55–2.63 Å, 5 Ta at 2.60–2.81 Å
Volume 43.0 Å³ per formula unit, formation energy -1.48 eV per formula unit
Same arrangement of atoms: NbSi2

### ZnPbP14
Space group P2_1/c (No. 14), 64 atoms in the conventional cell
Cell: a = 9.752 Å, b = 11.028 Å, c = 13.558 Å, β = 103.74 °
Zn ×4 at 0.7572 0.8616 0.4001; neighbours 3 P at 2.34–2.47 Å
P ×4 at 0.7712 0.6708 0.0734; neighbours 2 P at 2.20 Å, 1 Zn at 2.35 Å, 1 Pb at 2.82 Å
P ×4 at 0.7256 0.2891 0.4267; neighbours 3 P at 2.20–2.23 Å
P ×4 at 0.7747 0.1086 0.0732; neighbours 3 P at 2.19–2.23 Å
P ×4 at 0.6974 0.6641 0.3428; neighbours 2 P at 2.19–2.21 Å, 1 Zn at 2.34 Å, 1 Pb at 3.05 Å
P ×4 at 0.5601 0.1601 0.4443; neighbours 3 P at 2.19–2.22 Å
P ×4 at 0.9019 0.3381 0.9366; neighbours 3 P at 2.20–2.22 Å
P ×4 at 0.6065 0.8018 0.0868; neighbours 3 P at 2.20–2.31 Å
P ×4 at 0.9476 0.6992 0.5931; neighbours 3 P at 2.21–2.31 Å
P ×4 at 0.5619 0.5911 0.4359; neighbours 3 P at 2.19–2.31 Å
P ×4 at 0.8949 0.9068 0.9420; neighbours 3 P at 2.21–2.31 Å
P ×4 at 0.6269 0.1814 0.1588; neighbours 3 P at 2.19–2.22 Å
P ×4 at 0.9786 0.3150 0.6524; neighbours 3 P at 2.19–2.22 Å
P ×4 at 0.5708 0.3666 0.1063; neighbours 2 P at 2.19 Å, 1 Pb at 2.75 Å
P ×4 at 0.9891 0.1281 0.5994; neighbours 2 P at 2.19 Å, 1 Zn at 2.47 Å, 1 Pb at 2.86 Å
Pb ×4 at 0.8107 0.4791 0.2152; neighbours 4 P at 2.75–3.05 Å
Volume 354.1 Å³ per formula unit, formation energy 0.40 eV per formula unit

### MoRe3
Space group I4/mmm (No. 139), 8 atoms in the conventional cell
Cell: a = 3.908 Å, c = 7.819 Å
Re ×4 at 0.5000 0.0000 0.7500; neighbours 8 Re at 2.76 Å, 4 Mo at 2.76 Å
Re ×2 at 0.0000 0.0000 0.5000; neighbours 4 Mo at 2.76 Å, 8 Re at 2.76 Å
Mo ×2 at 0.0000 0.0000 0.0000; neighbours 12 Re at 2.76 Å
Volume 59.7 Å³ per formula unit, formation energy 0.60 eV per formula unit
Same arrangement of atoms: CdTl3, Cd3Ge, YbEr3, NaCa3

### Tb2Al17
Space group P6_3/mmc (No. 194), 38 atoms in the conventional cell
Cell: a = 9.343 Å, c = 8.992 Å
Tb ×2 at 0.0000 0.0000 0.7500; neighbours 18 Al at 3.25–3.62 Å, 2 Tb at 4.50 Å
Tb ×2 at 0.6667 0.3333 0.2500; neighbours 20 Al at 3.17–3.51 Å
Al ×4 at 0.6667 0.3333 0.8973; neighbours 7 Al at 2.65–2.97 Å, 1 Tb at 3.17 Å
Al ×6 at 0.5000 0.0000 0.0000; neighbours 10 Al at 2.69–2.85 Å, 2 Tb at 3.51 Å
Al ×12 at 0.3640 0.0361 0.7500; neighbours 8 Al at 2.69–2.88 Å, 2 Tb at 3.25–3.32 Å
Al ×12 at 0.8362 0.6723 0.0236; neighbours 9 Al at 2.68–2.97 Å, 3 Tb at 3.34–3.62 Å
Volume 339.9 Å³ per formula unit, formation energy -2.28 eV per formula unit
Same arrangement of atoms: Er2Al17, Be17Ti2

### Ti2Ni3Si
Space group P6_3/mmc (No. 194), 12 atoms in the conventional cell
Cell: a = 4.803 Å, c = 7.537 Å
Ti ×4 at 0.6667 0.3333 0.0555; neighbours 9 Ni at 2.68–2.81 Å, 3 Si at 2.80 Å, 4 Ti at 2.90–2.93 Å
Si ×2 at 0.0000 0.0000 0.5000; neighbours 6 Ni at 2.35 Å, 6 Ti at 2.80 Å
Ni ×6 at 0.3385 0.1693 0.7500; neighbours 2 Si at 2.35 Å, 4 Ni at 2.36–2.44 Å, 6 Ti at 2.68–2.81 Å
Volume 75.3 Å³ per formula unit, formation energy -3.58 eV per formula unit
Same arrangement of atoms: Mo2Ni3P, Mg2Cu3Ge, Ta2Co3Ge, Nb2FeCo3

### TmLuPd2
Space group Fm-3m (No. 225), 16 atoms in the conventional cell
Cell: a = 6.823 Å
Tm ×4 at 0.5000 0.5000 0.5000; neighbours 8 Pd at 2.95 Å, 6 Lu at 3.41 Å
Lu ×4 at 0.0000 0.0000 0.0000; neighbours 8 Pd at 2.95 Å, 6 Tm at 3.41 Å
Pd ×8 at 0.2500 0.2500 0.7500; neighbours 4 Tm at 2.95 Å, 4 Lu at 2.95 Å, 6 Pd at 3.41 Å
Volume 79.4 Å³ per formula unit, formation energy -3.83 eV per formula unit
Same arrangement of atoms: Yb2RhAg, LiZr2Re, Sc2OsZn, ScTc2Re

### TaC6N9
Space group Cmcm (No. 63), 64 atoms in the conventional cell
Cell: a = 7.087 Å, b = 10.661 Å, c = 11.833 Å
Ta ×4 at 0.0000 0.3093 0.2500; neighbours 7 N at 2.15–2.34 Å
C ×8 at 0.8410 0.5944 0.2500; neighbours 2 N at 1.16–1.32 Å
C ×16 at 0.3460 0.6415 0.9286; neighbours 2 N at 1.17–1.29 Å
N ×4 at 0.0000 0.5293 0.2500; neighbours 2 C at 1.32 Å, 1 Ta at 2.34 Å
N ×8 at 0.6979 0.6481 0.2500; neighbours 1 C at 1.16 Å, 1 Ta at 2.22 Å
N ×8 at 0.0000 0.1356 0.9873; neighbours 2 C at 1.29 Å
N ×16 at 0.2041 0.6484 0.8789; neighbours 1 C at 1.17 Å, 1 Ta at 2.15 Å
Volume 223.5 Å³ per formula unit, formation energy 6.31 eV per formula unit